# Relaxed crystal structures (calculated, ±3 kJ/mol per atom)

Al2O3
Space group P1 (No. 1), 25 atoms in the conventional cell
Cell: a = 5.534 Å, b = 5.544 Å, c = 9.216 Å, α = 79.30 °, β = 81.25 °, γ = 60.15 °
Al ×1 at 0.6684 0.7453 0.1232; neighbours 4 O at 1.73–1.81 Å
Al ×1 at 0.0827 0.0139 0.0143; neighbours 5 O at 1.78–2.09 Å
Al ×1 at 0.0133 0.0367 0.3104; neighbours 6 O at 1.86–2.04 Å
Al ×1 at 0.9973 0.5184 0.3303; neighbours 5 O at 1.80–1.94 Å
Al ×1 at 0.1175 0.1272 0.6308; neighbours 4 O at 1.77–1.82 Å
Al ×1 at 0.0996 0.5734 0.8235; neighbours 6 O at 1.79–1.97 Å
Al ×1 at 0.7785 0.8229 0.5575; neighbours 6 O at 1.80–2.02 Å
Al ×1 at 0.4885 0.4788 0.4953; neighbours 4 O at 1.74–1.82 Å
Al ×1 at 0.5945 0.5696 0.8251; neighbours 6 O at 1.80–2.01 Å
Al ×1 at 0.5889 0.0892 0.8214; neighbours 6 O at 1.81–1.97 Å
O ×1 at 0.3131 0.9002 0.1697; neighbours 3 Al at 1.73–1.87 Å
O ×1 at 0.1419 0.6717 0.4313; neighbours 4 Al at 1.80–2.02 Å
O ×1 at 0.8895 0.8528 0.1869; neighbours 4 Al at 1.81–2.09 Å
O ×1 at 0.8787 0.3923 0.2010; neighbours 3 Al at 1.78–1.87 Å
O ×1 at 0.1489 0.1729 0.4348; neighbours 3 Al at 1.77–1.90 Å
O ×1 at 0.9341 0.9286 0.6907; neighbours 4 Al at 1.81–1.97 Å
O ×1 at 0.9306 0.4736 0.6908; neighbours 4 Al at 1.82–1.96 Å
O ×1 at 0.6859 0.1485 0.4373; neighbours 3 Al at 1.74–1.88 Å
O ×1 at 0.6730 0.6626 0.4431; neighbours 3 Al at 1.74–1.81 Å
O ×1 at 0.7525 0.2162 0.9245; neighbours 3 Al at 1.82 Å
O ×1 at 0.4477 0.4401 0.6964; neighbours 4 Al at 1.82–1.96 Å
O ×1 at 0.4675 0.9340 0.6896; neighbours 4 Al at 1.80–2.01 Å
O ×1 at 0.7397 0.7290 0.9265; neighbours 4 Al at 1.80–1.91 Å
O ×1 at 0.2446 0.2207 0.9155; neighbours 3 Al at 1.79–1.83 Å
O ×1 at 0.2530 0.7114 0.9202; neighbours 3 Al at 1.78–1.80 Å
Volume 48.1 Å³ per formula unit, formation energy −1634 kJ/mol

BaCaCeZrO6
Space group P-1 (No. 2), 20 atoms in the conventional cell
Cell: a = 5.910 Å, b = 5.914 Å, c = 8.480 Å, α = 89.89 °, β = 89.93 °, γ = 89.74 °
Ba ×2 at 0.4871 0.5154 0.7500; neighbours 10 O at 2.68–3.16 Å
Ca ×2 at 0.9852 0.0180 0.7498; neighbours 6 O at 2.39–3.01 Å
Ce ×1 at 0.0000 0.5000 0.0000; neighbours 6 O at 2.19–2.27 Å
Ce ×1 at 0.5000 0.0000 0.5000; neighbours 6 O at 2.19–2.27 Å
Zr ×1 at 0.5000 0.0000 0.0000; neighbours 6 O at 2.07–2.13 Å
Zr ×1 at 0.0000 0.5000 0.5000; neighbours 6 O at 2.07–2.13 Å
O ×2 at 0.7958 0.1865 0.0584; neighbours 1 Zr at 2.13 Å, 1 Ce at 2.27 Å, 2 Ca at 2.40–3.01 Å, 1 Ba at 2.92 Å
O ×2 at 0.7052 0.6916 0.4982; neighbours 1 Zr at 2.07 Å, 1 Ce at 2.19 Å, 2 Ba at 2.69 Å
O ×2 at 0.6916 0.7052 0.0032; neighbours 1 Zr at 2.07 Å, 1 Ce at 2.19 Å, 2 Ba at 2.68–2.71 Å
O ×2 at 0.8139 0.2039 0.4420; neighbours 1 Zr at 2.13 Å, 1 Ce at 2.27 Å, 2 Ca at 2.40–3.01 Å, 1 Ba at 2.92 Å
O ×2 at 0.5820 0.0334 0.7582; neighbours 1 Zr at 2.12 Å, 1 Ce at 2.25 Å, 1 Ca at 2.39 Å, 2 Ba at 2.90–3.12 Å
O ×2 at 0.9610 0.4215 0.7418; neighbours 1 Zr at 2.11 Å, 1 Ce at 2.25 Å, 1 Ca at 2.39 Å, 2 Ba at 2.85–3.16 Å
Volume 148.2 Å³ per formula unit, formation energy −3414 kJ/mol